Relaxed crystal structures (calculated, ±3 kJ/mol per atom)

### ZnMn2O4
Space group Pbcm (No. 57), 28 atoms in the conventional cell
Cell: a = 2.953 Å, b = 9.675 Å, c = 9.518 Å
Mn ×8 at 0.2900 0.3841 0.0702; neighbours 6 O at 1.92–2.25 Å
Zn ×4 at 0.8100 0.1447 0.2500; neighbours 6 O at 2.06–2.30 Å
O ×8 at 0.7101 0.5296 0.3870; neighbours 3 Mn at 1.92–2.25 Å, 2 Zn at 2.22–2.30 Å
O ×4 at 0.8651 0.2500 0.5000; neighbours 4 Mn at 1.92–2.24 Å
O ×4 at 0.3083 0.2062 0.7500; neighbours 2 Mn at 1.92 Å, 2 Zn at 2.06 Å
Volume 68.0 Å³ per formula unit, formation energy -1296 kJ/mol

### ZnMnO2
Space group P-1 (No. 2), 16 atoms in the conventional cell
Cell: a = 3.058 Å, b = 8.049 Å, c = 8.442 Å, α = 88.54 °, β = 81.12 °, γ = 83.61 °
Mn ×2 at 0.2127 0.7464 0.9272; neighbours 4 O at 2.01–2.15 Å
Mn ×2 at 0.3654 0.9074 0.2838; neighbours 5 O at 2.09–2.28 Å
Zn ×2 at 0.8019 0.5832 0.2453; neighbours 4 O at 1.96–2.03 Å
Zn ×2 at 0.2534 0.2447 0.3836; neighbours 4 O at 1.87–2.08 Å
O ×2 at 0.3570 0.2371 0.9161; neighbours 3 Mn at 2.01–2.09 Å, 1 Zn at 2.03 Å
O ×2 at 0.1597 0.8922 0.7195; neighbours 2 Zn at 2.07 Å, 3 Mn at 2.10–2.28 Å
O ×2 at 0.6470 0.5715 0.7699; neighbours 3 Zn at 1.96 Å, 1 Mn at 2.15 Å
O ×2 at 0.8608 0.7609 0.3922; neighbours 2 Zn at 1.87–1.96 Å, 2 Mn at 2.12 Å
Volume 51.0 Å³ per formula unit, formation energy -687 kJ/mol

### ZnMnO2
Space group P1 (No. 1), 16 atoms in the conventional cell
Cell: a = 3.027 Å, b = 8.010 Å, c = 8.160 Å, α = 109.15 °, β = 97.37 °, γ = 91.62 °
Mn ×1 at 0.7777 0.5479 0.9153; neighbours 5 O at 1.91–2.16 Å
Mn ×1 at 0.0887 0.2171 0.5355; neighbours 6 O at 1.92–2.27 Å
Mn ×1 at 0.4865 0.8496 0.4452; neighbours 5 O at 2.07–2.42 Å
Mn ×1 at 0.3754 0.4563 0.2392; neighbours 5 O at 2.04–2.28 Å
Zn ×1 at 0.8194 0.1592 0.8847; neighbours 4 O at 1.93–1.99 Å
Zn ×1 at 0.4458 0.9784 0.1664; neighbours 4 O at 1.93–2.08 Å
Zn ×1 at 0.3856 0.7984 0.8081; neighbours 2 O at 1.92–2.12 Å
Zn ×1 at 0.7943 0.5681 0.5903; neighbours 3 O at 1.99–2.21 Å
O ×1 at 0.9512 0.6554 0.3989; neighbours 1 Zn at 2.01 Å, 4 Mn at 2.10–2.28 Å
O ×1 at 0.3314 0.0372 0.9545; neighbours 4 Zn at 1.92–1.99 Å
O ×1 at 0.4867 0.3368 0.4353; neighbours 3 Mn at 1.93–2.27 Å, 1 Zn at 1.99 Å
O ×1 at 0.1608 0.4259 0.7491; neighbours 3 Mn at 1.93–2.16 Å, 1 Zn at 2.21 Å
O ×1 at 0.3628 0.7087 0.0241; neighbours 2 Mn at 1.91–2.07 Å, 2 Zn at 2.08–2.12 Å
O ×1 at 0.6835 0.0968 0.6305; neighbours 3 Mn at 1.92–2.24 Å, 1 Zn at 1.95 Å
O ×1 at 0.8136 0.3909 0.0571; neighbours 1 Zn at 1.93 Å, 3 Mn at 1.97–2.07 Å
O ×1 at 0.0048 0.9991 0.3267; neighbours 2 Zn at 1.96 Å, 3 Mn at 1.98–2.42 Å
Volume 46.2 Å³ per formula unit, formation energy -652 kJ/mol

### ZnMn2O4
Space group Cm (No. 8), 28 atoms in the conventional cell
Cell: a = 10.194 Å, b = 5.993 Å, c = 6.030 Å, β = 125.93 °
Mn ×2 at 0.2511 0.5000 0.2304; neighbours 4 O at 1.99–2.03 Å
Mn ×2 at 0.8748 0.5000 0.1260; neighbours 6 O at 1.89–1.95 Å
Mn ×4 at 0.1253 0.2503 0.6244; neighbours 6 O at 1.92–2.18 Å
Zn ×2 at 0.4998 0.5000 0.0212; neighbours 4 O at 1.96–2.01 Å
Zn ×2 at 0.3750 0.0000 0.6266; neighbours 6 O at 2.05–2.11 Å
O ×4 at 0.8915 0.2784 0.3718; neighbours 3 Mn at 1.92–2.03 Å, 1 Zn at 2.11 Å
O ×2 at 0.6208 0.0000 0.8197; neighbours 3 Mn at 1.92–2.01 Å, 1 Zn at 2.05 Å
O ×2 at 0.1033 0.5000 0.3451; neighbours 4 Mn at 1.89–2.16 Å
O ×2 at 0.1437 0.0000 0.9044; neighbours 3 Mn at 1.91–2.18 Å, 1 Zn at 1.96 Å
O ×2 at 0.1278 0.0000 0.4244; neighbours 2 Mn at 1.93 Å, 2 Zn at 1.97–2.06 Å
O ×4 at 0.3601 0.7741 0.8799; neighbours 2 Mn at 1.95 Å, 2 Zn at 2.01–2.11 Å
Volume 74.6 Å³ per formula unit, formation energy -1334 kJ/mol